Lowest-energy products of mixtures of solids, 0 K (calculated, from a machine-learned potential)

DyBr3 + Ru: no products of lower energy found

Ca3N2 + ScN: no products of lower energy found


DyBr3 + AlBr3: no products of lower energy found

WCl4 + RhCl3: no products of lower energy found

CrBr3 + SrBr2: no products of lower energy found